# Lowest-energy products of mixtures of solids, 0 K (computed, machine-learned potential)

Ho2Te3 + Cu: no products of lower energy found
Sb2Te3 + 3 Be -> 2 Sb + 3 BeTe   -267 ± 30 kJ/mol
Er2S3 + TiS2: no products of lower energy found
GaF3 + YF3: no products of lower energy found
WCl6 + BeCl2: no products of lower energy found
ZnSe + Mg -> Zn + MgSe   -116 ± 11 kJ/mol
IrF4 + 2 SnF2 -> Ir + 2 SnF4   -457 ± 20 kJ/mol
RuS2 + TcS2: no products of lower energy found
4 Ga2Se3 + 6 Ce -> 5 Ga + 3 Ce2Se3 + 3 GaSe   -2235 ± 100 kJ/mol
RuCl3 + YCl3: no products of lower energy found